Mixtures of solids and their lowest-energy products at 0 K (computed, from a machine-learned potential)

2 CeBr3 + 3 Sm ⟶ 2 Ce + 3 SmBr2   -57 ± 5 kcal/mol
CoF2 + PdF2: no products of lower energy found
PuTe2 + HfTe2: no products of lower energy found

---

CeBrO polymorphs (±7 meV/atom)

A) P4/nmm, 61.2 Å³ per formula unit, energy above the lowest 0 meV/atom; a = 4.077 Å, c = 7.364 Å; origin choice 2
   Ce (0.750, 0.750, 0.161): 4 O at 2.36 Å, 6 Br at 3.24–3.85 Å
   Br (0.750, 0.750, 0.638): 6 Ce at 3.24–3.85 Å
   O (0.750, 0.250, 0.000): 4 Ce at 2.36 Å

B) R-3m, 69.9 Å³ per formula unit, energy above the lowest 94 meV/atom; a = 4.016 Å, c = 30.042 Å
   Ce (0.000, 0.000, 0.216): 4 O at 2.36–2.40 Å, 3 Br at 3.03 Å
   Br (0.333, 0.667, 0.052): 3 Ce at 3.03 Å
   O (0.000, 0.000, 0.138): 4 Ce at 2.36–2.40 Å

---

Mixtures of solids and their lowest-energy products at 0 K

CeBr3 + Os: no products of lower energy found

XeF2 + 2 IrF3 → Xe + 2 IrF4
Formation energies (kJ/mol): XeF2 -152; IrF3 -544; Xe 0; IrF4 -670.
ΔE = 1×(0) + 2×(-670) − 1×(-152) − 2×(-544) = -100 ± 20 kJ/mol

---

Relaxed crystal structures (±0.03 eV/atom)

La4Br3ClO4
Space group Amm2 (No. 38), 24 atoms in the conventional cell
Cell: a = 4.121 Å, b = 8.248 Å, c = 14.463 Å
La ×2 at 0.0000 0.5000 0.6674; neighbours 4 O at 2.37 Å, 5 Br at 3.31–3.36 Å, 1 Cl at 3.74 Å
La ×2 at 0.0000 0.0000 0.6696; neighbours 4 O at 2.38 Å, 5 Br at 3.25–3.84 Å, 1 Cl at 3.53 Å
La ×4 at 0.5000 0.7470 0.8343; neighbours 4 O at 2.38 Å, 2 Cl at 3.19 Å, 4 Br at 3.28–3.90 Å
Br ×2 at 0.0000 0.0000 0.9353; neighbours 6 La at 3.28–3.84 Å
Br ×4 at 0.5000 0.7574 0.5650; neighbours 6 La at 3.25–3.90 Å
Cl ×2 at 0.0000 0.5000 0.9259; neighbours 6 La at 3.19–3.74 Å
O ×2 at 0.5000 0.5000 0.7488; neighbours 4 La at 2.37 Å
O ×2 at 0.5000 0.0000 0.7529; neighbours 4 La at 2.39 Å
O ×4 at 0.0000 0.2510 0.7508; neighbours 4 La at 2.38 Å
Volume 245.8 Å³ per formula unit, formation energy -3.361 eV/atom

OsN4Br2ClO2
Space group P-1 (No. 2), 40 atoms in the conventional cell
Cell: a = 7.076 Å, b = 9.351 Å, c = 13.056 Å, α = 103.53 °, β = 90.13 °, γ = 93.93 °
Os ×2 at 0.2407 0.7735 0.3225; neighbours 3 N at 1.67–1.93 Å, 1 O at 1.75 Å, 1 Cl at 2.48 Å
Os ×2 at 0.2599 0.0986 0.8205; neighbours 3 N at 1.67–1.92 Å, 1 O at 1.75 Å, 1 Cl at 2.49 Å
Br ×2 at 0.0965 0.2043 0.3211; neighbours 1 Br at 2.30 Å
Br ×2 at 0.3203 0.6513 0.8137; neighbours 1 Br at 2.31 Å
Br ×2 at 0.5962 0.7042 0.6340; neighbours 1 Br at 2.30 Å
Br ×2 at 0.9516 0.3921 0.0979; neighbours 1 Br at 2.31 Å
N ×2 at 0.2029 0.5481 0.5481; neighbours 1 O at 1.14 Å
N ×2 at 0.3290 0.4607 0.0290; neighbours 1 O at 1.14 Å
N ×2 at 0.2328 0.5898 0.2901; neighbours 1 Os at 1.67 Å
N ×2 at 0.2699 0.2557 0.7804; neighbours 1 Os at 1.67 Å
N ×2 at 0.0595 0.8568 0.4256; neighbours 1 Cl at 1.74 Å, 1 Os at 1.93 Å
N ×2 at 0.4399 0.0911 0.9290; neighbours 1 Cl at 1.76 Å, 1 Os at 1.92 Å
N ×2 at 0.5768 0.1393 0.5680; neighbours 1 Cl at 1.75 Å, 1 Os at 1.92 Å
N ×2 at 0.9243 0.9134 0.0743; neighbours 1 Cl at 1.76 Å, 1 Os at 1.91 Å
Cl ×2 at 0.2482 0.9797 0.4816; neighbours 2 N at 1.74 Å, 1 Os at 2.48 Å
Cl ×2 at 0.2509 0.0054 0.9847; neighbours 2 N at 1.76 Å, 1 Os at 2.49 Å
O ×2 at 0.1224 0.4534 0.5742; neighbours 1 N at 1.14 Å
O ×2 at 0.4098 0.5634 0.0776; neighbours 1 N at 1.14 Å
O ×2 at 0.2532 0.8481 0.2118; neighbours 1 Os at 1.75 Å
O ×2 at 0.2460 0.9448 0.7137; neighbours 1 Os at 1.75 Å
Volume 209.4 Å³ per formula unit, formation energy 0.890 eV/atom

OsN5BrCl2O
Space group P1 (No. 1), 10 atoms in the conventional cell
Cell: a = 6.156 Å, b = 6.295 Å, c = 6.738 Å, α = 73.31 °, β = 71.83 °, γ = 76.33 °
Os ×1 at 0.8835 0.0654 0.0841; neighbours 2 N at 1.65–1.79 Å, 1 Cl at 2.33 Å, 1 Br at 2.43 Å
Br ×1 at 0.8786 0.6831 0.3021; neighbours 1 Os at 2.43 Å
N ×1 at 0.0653 0.3959 0.8830; neighbours 1 O at 1.13 Å
N ×1 at 0.6584 0.2294 0.2027; neighbours 1 Os at 1.65 Å
N ×1 at 0.5899 0.6508 0.8537; neighbours 1 N at 1.10 Å
N ×1 at 0.4102 0.7203 0.8477; neighbours 1 N at 1.10 Å
N ×1 at 0.8753 0.0556 0.8232; neighbours 1 Cl at 1.64 Å, 1 Os at 1.79 Å
Cl ×1 at 0.7121 0.1803 0.6579; neighbours 1 N at 1.64 Å
Cl ×1 at 0.2104 0.0648 0.1897; neighbours 1 Os at 2.33 Å
O ×1 at 0.1635 0.4016 0.7088; neighbours 1 N at 1.13 Å
Volume 234.5 Å³ per formula unit, formation energy 0.383 eV/atom

PdRuN5Br4Cl
Space group Pnma (No. 62), 48 atoms in the conventional cell
Cell: a = 14.251 Å, b = 8.561 Å, c = 9.974 Å
Pd ×4 at 0.1024 0.7500 0.8052; neighbours 1 Cl at 2.28 Å, 3 Br at 2.41 Å
Ru ×4 at 0.0505 0.7500 0.3332; neighbours 3 N at 1.64–1.83 Å, 3 Br at 2.39–3.15 Å
Br ×4 at 0.9680 0.7500 0.5417; neighbours 1 Ru at 2.39 Å
Br ×8 at 0.3947 0.5316 0.2893; neighbours 1 N at 1.84 Å, 1 Pd at 2.42 Å, 1 Ru at 3.15 Å
Br ×4 at 0.2522 0.7500 0.6930; neighbours 1 Pd at 2.41 Å
N ×8 at 0.2332 0.6858 0.0641; neighbours 1 N at 1.10 Å
N ×8 at 0.0187 0.5646 0.2539; neighbours 1 Ru at 1.83 Å, 1 Br at 1.84 Å
N ×4 at 0.1641 0.7500 0.3560; neighbours 1 Ru at 1.64 Å
Cl ×4 at 0.4706 0.7500 0.5644; neighbours 1 Pd at 2.28 Å
Volume 304.2 Å³ per formula unit, formation energy 0.566 eV/atom

Sr4N2BrCl
Space group P2/m (No. 10), 8 atoms in the conventional cell
Cell: a = 6.746 Å, b = 3.896 Å, c = 7.462 Å, β = 107.58 °
Sr ×2 at 0.2314 0.5000 0.1883; neighbours 3 N at 2.61–2.62 Å, 2 Cl at 3.15 Å, 1 Br at 3.17 Å
Sr ×2 at 0.7271 0.0000 0.1860; neighbours 3 N at 2.60 Å, 1 Cl at 3.16 Å, 2 Br at 3.17 Å
Br ×1 at 0.0000 0.5000 0.5000; neighbours 6 Sr at 3.17 Å
N ×1 at 0.0000 0.0000 0.0000; neighbours 6 Sr at 2.62 Å
N ×1 at 0.5000 0.5000 0.0000; neighbours 6 Sr at 2.60 Å
Cl ×1 at 0.5000 0.0000 0.5000; neighbours 6 Sr at 3.15 Å
Volume 187.0 Å³ per formula unit, formation energy -1.573 eV/atom

Na3BrCl2
Space group P-3m1 (No. 164), 6 atoms in the conventional cell
Cell: a = 4.022 Å, c = 9.858 Å
Na ×1 at 0.0000 0.0000 0.0000; neighbours 6 Cl at 2.81 Å
Na ×2 at 0.3333 0.6667 0.6783; neighbours 3 Cl at 2.81 Å, 3 Br at 2.91 Å
Br ×1 at 0.0000 0.0000 0.5000; neighbours 6 Na at 2.91 Å
Cl ×2 at 0.3333 0.6667 0.1609; neighbours 6 Na at 2.81 Å
Volume 138.1 Å³ per formula unit, formation energy -2.034 eV/atom

---

Na3BrCl2 polymorphs (±7 meV/atom)

1) P-3m1, 138.1 Å³ per formula unit, relative energy 0 meV/atom
   Na: 6 Cl at 2.81 Å
   Na: 3 Cl at 2.81 Å, 3 Br at 2.91 Å
   Br: 6 Na at 2.91 Å
   Cl: 6 Na at 2.81 Å
2) I4/mmm, 138.7 Å³ per formula unit, relative energy 4 meV/atom
   Na: 5 Cl at 2.76–2.85 Å, 1 Br at 2.92 Å
   Na: 4 Br at 2.85 Å, 2 Cl at 2.86 Å
   Br: 6 Na at 2.85–2.92 Å
   Cl: 6 Na at 2.76–2.86 Å

---

BrCl polymorphs (±1.3 kJ/mol)

a) P6_3mc, 65.8 Å³ per formula unit, energy above the lowest 8.9 kJ/mol
   Br: 1 Cl at 2.14 Å
   Cl: 1 Br at 2.14 Å

b) Cmc2_1, 58.9 Å³ per formula unit, energy above the lowest 0.0 kJ/mol
   Br: 1 Cl at 2.15 Å
   Cl: 1 Br at 2.15 Å

---

SrBrCl polymorphs (±1.9 kJ/mol)

A) Pnma, 87.1 Å³ per formula unit, energy above the lowest 0.0 kJ/mol; a = 7.589 Å, b = 4.730 Å, c = 9.708 Å
   Sr (0.228, 0.750, 0.912): 3 Cl at 2.90–2.95 Å, 4 Br at 3.12–3.14 Å
   Br (0.139, 0.750, 0.598): 4 Sr at 3.12–3.14 Å
   Cl (0.993, 0.750, 0.148): 3 Sr at 2.90–2.95 Å
B) F-43m, 90.7 Å³ per formula unit, energy above the lowest 132.9 kJ/mol; a = 7.132 Å
   Sr (0.500, 0.500, 0.000): 4 Cl at 3.09 Å, 6 Br at 3.57 Å
   Br (0.000, 0.500, 0.000): 6 Sr at 3.57 Å
   Cl (0.250, 0.250, 0.250): 4 Sr at 3.09 Å

---

Relaxed crystal structure (±0.03 eV per atom)

Sr4N2BrCl
Space group R-3m (No. 166), 24 atoms in the conventional cell
Cell: a = 3.895 Å, c = 42.616 Å
Sr ×6 at 0.3333 0.6667 0.2832; neighbours 3 N at 2.61 Å, 3 Cl at 3.10 Å
Sr ×6 at 0.0000 0.0000 0.1127; neighbours 3 N at 2.62 Å, 3 Br at 3.22 Å
Br ×3 at 0.3333 0.6667 0.1667; neighbours 6 Sr at 3.22 Å
N ×6 at 0.0000 0.0000 0.2520; neighbours 6 Sr at 2.61 Å
Cl ×3 at 0.6667 0.3333 0.3333; neighbours 6 Sr at 3.10 Å
Volume 186.6 Å³ per formula unit, formation energy -12.62 eV per formula unit